Relaxed crystal structures (calculated, from a machine-learned potential, ±0.03 eV/atom)

Zr2SO3
Space group Amm2 (No. 38), 12 atoms in the conventional cell
Cell: a = 3.607 Å, b = 3.618 Å, c = 11.434 Å
Zr ×2 at 0.5000 0.0000 0.5270; neighbours 5 O at 2.13–2.30 Å, 4 S at 2.76 Å
Zr ×2 at 0.0000 0.0000 0.8075; neighbours 6 O at 2.09–2.27 Å, 2 S at 2.81 Å
S ×2 at 0.0000 0.5000 0.6192; neighbours 6 Zr at 2.76–2.81 Å
O ×2 at 0.5000 0.5000 0.4283; neighbours 4 Zr at 2.13–2.27 Å
O ×2 at 0.0000 0.5000 0.9015; neighbours 4 Zr at 2.10–2.30 Å
O ×2 at 0.5000 0.0000 0.7159; neighbours 3 Zr at 2.09–2.16 Å
Volume 74.6 Å³ per formula unit, formation energy -3.187 eV/atom

Sb6O13
Space group P2_1 (No. 4), 38 atoms in the conventional cell
Cell: a = 7.302 Å, b = 7.297 Å, c = 10.172 Å, β = 91.21 °
Sb ×2 at 0.2624 0.0331 0.7868; neighbours 4 O at 1.95–2.36 Å
Sb ×2 at 0.0549 0.7694 0.5309; neighbours 4 O at 1.97–2.36 Å
Sb ×2 at 0.5108 0.7475 0.4984; neighbours 6 O at 1.92–2.02 Å
Sb ×2 at 0.2664 0.4971 0.7597; neighbours 6 O at 1.89–2.01 Å
Sb ×2 at 0.2415 0.0053 0.2485; neighbours 6 O at 1.92–2.06 Å
Sb ×2 at 0.0102 0.7452 0.9982; neighbours 6 O at 1.90–2.03 Å
O ×2 at 0.1762 0.7978 0.1408; neighbours 2 Sb at 1.91 Å
O ×2 at 0.9220 0.4816 0.3500; neighbours 2 Sb at 1.95–1.97 Å
O ×2 at 0.9833 0.0181 0.3263; neighbours 3 Sb at 2.01–2.36 Å
O ×2 at 0.8080 0.7915 0.1284; neighbours 3 Sb at 1.97–2.14 Å
O ×2 at 0.7105 0.6948 0.6186; neighbours 2 Sb at 1.92–1.96 Å
O ×2 at 0.7149 0.3204 0.6046; neighbours 3 Sb at 2.01–2.23 Å
O ×2 at 0.6830 0.7833 0.3545; neighbours 3 Sb at 1.97–2.36 Å
O ×2 at 0.4880 0.4971 0.4310; neighbours 2 Sb at 1.96 Å
O ×2 at 0.5141 0.4978 0.8174; neighbours 2 Sb at 1.89–1.92 Å
O ×2 at 0.3061 0.6865 0.6220; neighbours 3 Sb at 1.99–2.13 Å
O ×2 at 0.1794 0.2008 0.1292; neighbours 2 Sb at 1.90–1.92 Å
O ×2 at 0.2107 0.6856 0.8842; neighbours 2 Sb at 1.92–1.94 Å
O ×2 at 0.0359 0.9970 0.9244; neighbours 3 Sb at 1.99–2.20 Å
Volume 270.9 Å³ per formula unit, formation energy -1.517 eV/atom

Sb3O8
Space group Pc (No. 7), 66 atoms in the conventional cell
Cell: a = 9.420 Å, b = 8.803 Å, c = 13.351 Å, β = 133.25 °
Sb ×2 at 0.5023 0.3068 0.2490; neighbours 6 O at 1.91–2.13 Å
Sb ×2 at 0.2705 0.9896 0.7590; neighbours 6 O at 1.88–2.07 Å
Sb ×2 at 0.7507 0.0183 0.2443; neighbours 6 O at 1.88–2.13 Å
Sb ×2 at 0.2617 0.3654 0.7519; neighbours 6 O at 1.90–2.14 Å
Sb ×2 at 0.7293 0.6469 0.2457; neighbours 6 O at 1.91–2.09 Å
Sb ×2 at 0.2440 0.8494 0.9959; neighbours 6 O at 1.91–2.12 Å
Sb ×2 at 0.7383 0.1619 0.9971; neighbours 6 O at 1.90–2.06 Å
Sb ×2 at 0.2197 0.4923 0.9755; neighbours 6 O at 1.90–2.16 Å
Sb ×2 at 0.7722 0.5135 0.0238; neighbours 6 O at 1.91–2.13 Å
O ×2 at 0.5498 0.1604 0.1690; neighbours 2 Sb at 1.88–1.91 Å
O ×2 at 0.4602 0.8369 0.8355; neighbours 2 Sb at 1.88–1.93 Å
O ×2 at 0.5263 0.4905 0.1596; neighbours 3 Sb at 1.97–2.16 Å
O ×2 at 0.4702 0.5152 0.8409; neighbours 3 Sb at 1.95–2.13 Å
O ×2 at 0.7667 0.3392 0.4156; neighbours 2 Sb at 1.91 Å
O ×2 at 0.2361 0.6589 0.5865; neighbours 2 Sb at 1.91 Å
O ×2 at 0.0813 0.1727 0.6767; neighbours 2 Sb at 2.07–2.11 Å
O ×2 at 0.9176 0.8311 0.3375; neighbours 2 Sb at 2.01–2.07 Å
O ×2 at 0.2254 0.0094 0.5956; neighbours 2 Sb at 1.91 Å
O ×2 at 0.8041 0.9726 0.4179; neighbours 2 Sb at 1.95–2.05 Å
O ×2 at 0.2715 0.9959 0.9020; neighbours 2 Sb at 1.90–1.94 Å
O ×2 at 0.7221 0.0052 0.0871; neighbours 2 Sb at 1.90–1.93 Å
O ×2 at 0.2782 0.3439 0.9015; neighbours 2 Sb at 1.90–1.93 Å
O ×2 at 0.7200 0.6623 0.0989; neighbours 2 Sb at 1.91 Å
O ×2 at 0.2310 0.3343 0.5919; neighbours 3 Sb at 1.97–2.13 Å
O ×2 at 0.7555 0.6607 0.4067; neighbours 3 Sb at 1.99–2.12 Å
O ×2 at 0.2643 0.6722 0.9197; neighbours 2 Sb at 1.92–1.94 Å
O ×2 at 0.7392 0.3322 0.0868; neighbours 2 Sb at 1.91 Å
O ×2 at 0.5468 0.8369 0.1598; neighbours 3 Sb at 2.09–2.13 Å
O ×2 at 0.4508 0.1725 0.8385; neighbours 3 Sb at 1.99–2.14 Å
O ×2 at 0.9641 0.8442 0.8450; neighbours 2 Sb at 1.90–1.93 Å
O ×2 at 0.0379 0.1551 0.1365; neighbours 2 Sb at 2.05 Å
O ×2 at 0.9424 0.4930 0.8408; neighbours 2 Sb at 1.90 Å
O ×2 at 0.0496 0.4971 0.1579; neighbours 2 Sb at 1.90 Å
Volume 134.4 Å³ per formula unit, formation energy -1.282 eV/atom

Sb2O5
Space group Cmcm (No. 63), 28 atoms in the conventional cell
Cell: a = 3.901 Å, b = 9.988 Å, c = 9.608 Å
Sb ×8 at 0.0000 0.3651 0.0650; neighbours 6 O at 1.92–2.06 Å
O ×4 at 0.0000 0.2920 0.2500; neighbours 2 Sb at 1.92 Å
O ×8 at 0.5000 0.0505 0.1195; neighbours 2 Sb at 1.92–1.96 Å
O ×8 at 0.5000 0.3164 0.0368; neighbours 3 Sb at 2.03–2.06 Å
Volume 93.6 Å³ per formula unit, formation energy -1.406 eV/atom

Sb2O5
Space group Cmmm (No. 65), 14 atoms in the conventional cell
Cell: a = 3.869 Å, b = 12.721 Å, c = 3.761 Å
Sb ×4 at 0.5000 0.3522 0.0000; neighbours 6 O at 1.88–2.09 Å
O ×4 at 0.0000 0.3123 0.0000; neighbours 3 Sb at 2.00–2.09 Å
O ×4 at 0.0000 0.1523 0.5000; neighbours 2 Sb at 1.88 Å
O ×2 at 0.0000 0.0000 0.0000; neighbours 2 Sb at 1.88 Å
Volume 92.6 Å³ per formula unit, formation energy -1.400 eV/atom

Sb2O3
Space group P2_1/m (No. 11), 10 atoms in the conventional cell
Cell: a = 5.661 Å, b = 4.154 Å, c = 8.519 Å, β = 100.36 °
Sb ×2 at 0.7271 0.2500 0.0006; neighbours 4 O at 1.92–2.16 Å
Sb ×2 at 0.8866 0.7500 0.6191; neighbours 4 O at 1.95–2.17 Å
O ×2 at 0.0460 0.7500 0.4305; neighbours 3 Sb at 1.98–2.17 Å
O ×2 at 0.1890 0.7500 0.7702; neighbours 2 Sb at 1.92–1.95 Å
O ×2 at 0.3758 0.2500 0.9932; neighbours 3 Sb at 1.98–2.16 Å
Volume 98.5 Å³ per formula unit, formation energy -1.404 eV/atom